Crystal structures (calculated, machine-learned potential, ±1.2 kcal/mol per atom)

### MgHg22N6
Space group P-1 (No. 2), 29 atoms in the conventional cell
Cell: a = 6.607 Å, b = 9.172 Å, c = 11.011 Å, α = 71.72 °, β = 80.92 °, γ = 73.35 °
Mg ×1; neighbours 4 N at 2.07–2.23 Å, 2 Hg at 3.04 Å
Hg ×2; neighbours 1 N at 2.22 Å, 4 Hg at 2.73–3.18 Å
Hg ×2; neighbours 3 N at 2.05–2.84 Å, 1 Hg at 3.04 Å
Hg ×2; neighbours 1 N at 2.15 Å, 6 Hg at 2.60–3.28 Å
Hg ×2; neighbours 1 N at 2.23 Å, 4 Hg at 2.82–3.18 Å
Hg ×2; neighbours 2 N at 2.17–2.49 Å, 4 Hg at 2.72–3.05 Å
Hg ×2; neighbours 5 Hg at 2.87–3.18 Å
Hg ×2; neighbours 3 N at 2.30–2.84 Å, 3 Hg at 2.83–3.23 Å, 1 Mg at 3.04 Å
Hg ×2; neighbours 8 Hg at 2.96–3.28 Å
Hg ×2; neighbours 1 N at 2.14 Å, 2 Hg at 2.60–3.09 Å
Hg ×2; neighbours 7 Hg at 2.73–3.17 Å
Hg ×2; neighbours 8 Hg at 2.82–3.27 Å
N ×2; neighbours 4 Hg at 2.14–2.30 Å
N ×2; neighbours 4 Hg at 2.08–2.84 Å, 1 Mg at 2.23 Å
N ×2; neighbours 4 Hg at 2.05–2.84 Å, 1 Mg at 2.07 Å
Volume 605.3 Å³ per formula unit, formation energy 320 kcal/mol

### Sr2Cu2Pb2RuClO8
Space group P4/mmm (No. 123), 16 atoms in the conventional cell
Cell: a = 3.873 Å, c = 15.005 Å
Sr ×2; neighbours 12 O at 2.75–2.87 Å
Cu ×2; neighbours 5 O at 1.94–2.16 Å
Ru ×1; neighbours 6 O at 1.91–1.94 Å
Pb ×2; neighbours 4 O at 2.42 Å, 4 Cl at 3.30 Å
Cl ×1; neighbours 8 Pb at 3.30 Å
O ×4; neighbours 2 Cu at 1.94 Å, 2 Pb at 2.42 Å, 2 Sr at 2.86 Å
O ×2; neighbours 1 Ru at 1.91 Å, 1 Cu at 2.16 Å, 4 Sr at 2.75 Å
O ×2; neighbours 2 Ru at 1.94 Å, 4 Sr at 2.87 Å
Volume 225.1 Å³ per formula unit, formation energy -587 kcal/mol

### MgV6O5F19
Space group P1 (No. 1), 31 atoms in the conventional cell
Cell: a = 5.333 Å, b = 5.406 Å, c = 13.349 Å, α = 89.96 °, β = 78.53 °, γ = 89.11 °
Mg ×1; neighbours 6 F at 1.93–2.03 Å
V ×1; neighbours 5 F at 1.72–1.96 Å, 1 O at 2.16 Å
V ×1; neighbours 4 F at 1.70–1.99 Å, 2 O at 1.85–2.06 Å
V ×1; neighbours 4 F at 1.70–1.97 Å, 2 O at 1.88–2.02 Å
V ×1; neighbours 1 O at 1.59 Å, 5 F at 1.74–2.23 Å
V ×1; neighbours 2 O at 1.62–1.69 Å, 4 F at 1.73–2.26 Å
V ×1; neighbours 2 O at 1.63–1.68 Å, 4 F at 1.73–2.26 Å
O ×1; neighbours 2 V at 1.63–2.02 Å
O ×1; neighbours 2 V at 1.59–2.16 Å
O ×1; neighbours 2 V at 1.69–1.85 Å
O ×1; neighbours 2 V at 1.68–1.88 Å
O ×1; neighbours 2 V at 1.62–2.06 Å
F ×1; neighbours 2 V at 1.97–2.26 Å, 1 Mg at 2.02 Å
F ×1; neighbours 1 V at 1.72 Å
F ×1; neighbours 1 V at 1.85 Å, 1 Mg at 1.97 Å
F ×1; neighbours 1 V at 1.70 Å
F ×1; neighbours 1 V at 1.70 Å
F ×1; neighbours 1 V at 1.84 Å, 1 Mg at 1.97 Å
F ×1; neighbours 1 V at 1.74 Å
F ×1; neighbours 2 V at 1.90–1.94 Å
F ×1; neighbours 2 V at 1.88–1.96 Å
F ×1; neighbours 2 V at 1.82–2.26 Å
F ×1; neighbours 2 V at 1.83–2.18 Å
F ×1; neighbours 1 V at 1.74 Å
F ×1; neighbours 1 V at 1.87 Å, 1 Mg at 1.93 Å
F ×1; neighbours 1 V at 1.73 Å
F ×1; neighbours 1 V at 1.73 Å
F ×1; neighbours 1 V at 1.87 Å, 1 Mg at 1.93 Å
F ×1; neighbours 1 V at 1.72 Å
F ×1; neighbours 2 V at 1.79–2.23 Å
F ×1; neighbours 2 V at 1.99–2.17 Å, 1 Mg at 2.03 Å
Volume 377.1 Å³ per formula unit, formation energy -2003 kcal/mol

### Na3Al3NbP5SO24
Space group P1 (No. 1), 111 atoms in the conventional cell
Cell: a = 8.390 Å, b = 8.408 Å, c = 21.442 Å, α = 89.96 °, β = 89.94 °, γ = 60.11 °
Na: neighbours 6 to 8 O at 2.27–2.83 Å
Nb: neighbours 6 O at 1.88–2.06 Å
Al: neighbours 6 O at 1.81–2.08 Å
P: neighbours 4 O at 1.49–1.60 Å
S: neighbours 4 O at 1.45–1.50 Å
O: neighbours 0 to 1 P at 1.49–1.60 Å, 0 to 1 Al at 1.81–2.08 Å, 0 to 2 Na at 2.27–2.83 Å, 0 to 1 S at 1.45–1.50 Å, 0 to 1 Nb at 1.88–2.06 Å
Volume 437.1 Å³ per formula unit, formation energy -2307 kcal/mol